# Crystal structure (computed, ±0.05 eV per atom)

Ce2Pd14Si
Space group P4/nmm (No. 129), 34 atoms in the conventional cell, origin choice 2
Cell: a = 8.844 Å, c = 6.926 Å
Ce ×2 at 0.7500 0.7500 0.9337; neighbours 16 Pd at 3.03–3.16 Å, 2 Si at 3.38–3.55 Å
Ce ×2 at 0.2500 0.7500 0.5000; neighbours 16 Pd at 2.78–3.39 Å
Si ×2 at 0.7500 0.7500 0.4457; neighbours 8 Pd at 2.38–2.42 Å, 2 Ce at 3.38–3.55 Å
Pd ×8 at 0.5845 0.5845 0.6140; neighbours 1 Si at 2.38 Å, 10 Pd at 2.64–3.22 Å, 3 Ce at 3.03–3.39 Å
Pd ×8 at 0.7500 0.5191 0.2569; neighbours 1 Si at 2.42 Å, 11 Pd at 2.83–3.22 Å, 2 Ce at 2.92–3.03 Å
Pd ×8 at 0.7500 0.0993 0.8517; neighbours 10 Pd at 2.59–3.00 Å, 2 Ce at 2.78–3.14 Å
Pd ×4 at 0.5000 0.5000 0.0000; neighbours 10 Pd at 2.59–2.87 Å, 2 Ce at 3.16 Å
Volume 270.9 Å³ per formula unit, formation energy -10.50 eV per formula unit

* * *

# Crystal structures (±5 kJ/mol per atom)

Ce3Pd5Si
Space group Imma (No. 74), 36 atoms in the conventional cell
Cell: a = 7.294 Å, b = 12.907 Å, c = 7.528 Å
Ce ×8; neighbours 10 Pd at 2.96–3.21 Å, 1 Si at 3.15 Å, 6 Ce at 3.64–4.33 Å
Ce ×4; neighbours 10 Pd at 2.91–3.41 Å, 3 Si at 3.02–3.86 Å, 6 Ce at 3.73–4.05 Å
Si ×4; neighbours 6 Pd at 2.44–2.48 Å, 5 Ce at 3.02–3.86 Å
Pd ×16; neighbours 1 Si at 2.48 Å, 4 Pd at 2.89–3.02 Å, 6 Ce at 2.91–3.29 Å
Pd ×4; neighbours 2 Si at 2.44 Å, 4 Pd at 3.02 Å, 6 Ce at 3.16–3.41 Å
Volume 177.2 Å³ per formula unit, formation energy -811 kJ/mol

CePd2Sn2
Space group P4/nmm (No. 129), 10 atoms in the conventional cell
Cell: a = 4.544 Å, c = 10.498 Å
Ce ×2; neighbours 9 Pd at 3.43–4.04 Å, 9 Sn at 3.44–3.89 Å, 4 Ce at 4.54 Å
Sn ×2; neighbours 4 Pd at 2.64 Å, 4 Sn at 3.21 Å, 4 Ce at 3.52 Å
Sn ×2; neighbours 5 Pd at 2.57–2.63 Å, 5 Ce at 3.44–3.89 Å
Pd ×2; neighbours 4 Sn at 2.63 Å, 4 Pd at 3.21 Å, 4 Ce at 3.43 Å
Pd ×2; neighbours 5 Sn at 2.57–2.64 Å, 5 Ce at 3.48–4.04 Å
Volume 108.4 Å³ per formula unit, formation energy -442 kJ/mol

Ce3Pd4Sn6
Space group Pnma (No. 62), 52 atoms in the conventional cell
Cell: a = 16.720 Å, b = 4.584 Å, c = 15.418 Å
Ce ×4; neighbours 7 Pd at 3.41–4.20 Å, 9 Sn at 3.42–3.62 Å, 5 Ce at 4.08–4.81 Å
Ce ×4; neighbours 9 Sn at 3.33–3.69 Å, 7 Pd at 3.43–3.79 Å, 5 Ce at 4.12–4.81 Å
Ce ×4; neighbours 9 Sn at 3.24–3.64 Å, 6 Pd at 3.30–3.53 Å, 4 Ce at 4.08–4.58 Å
Sn ×4; neighbours 3 Pd at 2.61–2.82 Å, 3 Sn at 2.99–3.29 Å, 4 Ce at 3.24–3.48 Å
Sn ×4; neighbours 4 Pd at 2.63–2.69 Å, 4 Sn at 3.15–3.23 Å, 4 Ce at 3.46–3.62 Å
Sn ×4; neighbours 3 Pd at 2.57–2.68 Å, 4 Sn at 3.29–3.33 Å, 5 Ce at 3.59–3.69 Å
Sn ×4; neighbours 3 Pd at 2.61–2.67 Å, 6 Ce at 3.26–3.42 Å
Sn ×4; neighbours 4 Pd at 2.67–2.71 Å, 4 Sn at 3.23–3.40 Å, 4 Ce at 3.29–3.50 Å
Sn ×4; neighbours 3 Pd at 2.58–2.72 Å, 5 Sn at 2.99–3.40 Å, 4 Ce at 3.29–3.55 Å
Pd ×4; neighbours 5 Sn at 2.63–2.72 Å, 5 Ce at 3.30–3.79 Å
Pd ×4; neighbours 5 Sn at 2.57–2.69 Å, 5 Ce at 3.45–4.20 Å
Pd ×4; neighbours 5 Sn at 2.58–2.71 Å, 5 Ce at 3.47–3.63 Å
Pd ×4; neighbours 5 Sn at 2.61–2.82 Å, 5 Ce at 3.37–3.52 Å
Volume 295.4 Å³ per formula unit, formation energy -1161 kJ/mol

Ce4Pd12Sn25
Space group Im-3 (No. 204), 82 atoms in the conventional cell
Cell: a = 12.223 Å
Ce ×8; neighbours 6 Pd at 3.35 Å, 12 Sn at 3.41–3.74 Å
Sn ×2; neighbours 12 Sn at 3.40 Å
Sn ×24; neighbours 3 Pd at 2.63–2.73 Å, 5 Sn at 2.95–3.44 Å, 2 Ce at 3.74 Å
Sn ×24; neighbours 3 Pd at 2.61–2.68 Å, 5 Sn at 3.08–3.44 Å, 2 Ce at 3.41 Å
Pd ×24; neighbours 6 Sn at 2.61–2.73 Å, 2 Ce at 3.35 Å
Volume 913.1 Å³ per formula unit, formation energy -2372 kJ/mol

CePd2Sn3
Space group Pbcm (No. 57), 24 atoms in the conventional cell
Cell: a = 13.732 Å, b = 6.224 Å, c = 6.115 Å
Ce ×4; neighbours 6 Pd at 3.29–3.53 Å, 9 Sn at 3.34–3.60 Å, 4 Ce at 4.24–4.49 Å
Sn ×4; neighbours 3 Pd at 2.61–2.68 Å, 1 Sn at 2.98 Å, 4 Ce at 3.37–3.45 Å
Sn ×4; neighbours 4 Pd at 2.72–2.75 Å, 1 Sn at 2.98 Å, 1 Ce at 3.34 Å
Sn ×4; neighbours 4 Pd at 2.68–2.71 Å, 4 Sn at 3.06–3.11 Å, 4 Ce at 3.47–3.60 Å
Pd ×4; neighbours 5 Sn at 2.61–2.71 Å, 4 Ce at 3.29–3.36 Å
Pd ×4; neighbours 6 Sn at 2.68–2.75 Å, 2 Pd at 3.06 Å, 2 Ce at 3.53 Å
Volume 130.7 Å³ per formula unit, formation energy -472 kJ/mol

CePdTl
Space group P-62m (No. 189), 9 atoms in the conventional cell
Cell: a = 7.811 Å, c = 3.940 Å
Ce ×3; neighbours 5 Pd at 3.08–3.17 Å, 6 Tl at 3.26–3.41 Å, 6 Ce at 3.94–4.11 Å
Tl ×3; neighbours 4 Pd at 2.83–2.93 Å, 6 Ce at 3.26–3.41 Å, 2 Tl at 3.53 Å
Pd ×2; neighbours 3 Tl at 2.93 Å, 6 Ce at 3.08 Å
Pd ×1; neighbours 6 Tl at 2.83 Å, 3 Ce at 3.17 Å
Volume 69.4 Å³ per formula unit, formation energy -235 kJ/mol

CePdZn
Space group P-62m (No. 189), 9 atoms in the conventional cell
Cell: a = 7.303 Å, c = 3.944 Å
Ce ×3; neighbours 5 Pd at 2.96–3.00 Å, 6 Zn at 3.20–3.28 Å, 6 Ce at 3.82–3.94 Å
Zn ×3; neighbours 4 Pd at 2.65–2.82 Å, 6 Ce at 3.20–3.28 Å
Pd ×1; neighbours 6 Zn at 2.65 Å, 3 Ce at 3.00 Å
Pd ×2; neighbours 3 Zn at 2.82 Å, 6 Ce at 2.96 Å
Volume 60.7 Å³ per formula unit, formation energy -209 kJ/mol

CePm3
Space group I4/mmm (No. 139), 8 atoms in the conventional cell
Cell: a = 5.068 Å, c = 10.146 Å
Ce ×2; neighbours 12 Pm at 3.58 Å, 4 Ce at 5.07 Å
Pm ×4; neighbours 8 Pm at 3.58 Å, 4 Ce at 3.59 Å
Pm ×2; neighbours 4 Ce at 3.58 Å, 8 Pm at 3.59 Å
Volume 130.3 Å³ per formula unit, formation energy 15 kJ/mol